## Ternary oxides from Na2O and oxides of group 13 (computed, ±4 kcal/mol)

element	reaction	reaction energy per formula unit formed (kcal/mol)
Al	Al2O3 + 5 Na2O -> 2 Na5AlO4	−32
Ga	Ga2O3 + 5 Na2O -> 2 Na5GaO4	−36
In	In2O3 + 5 Na2O -> 2 Na5InO4	−20
Tl	Tl2O3 + 5 Na2O -> 2 Na5TlO4	−28

---

## Ternary oxides from Re2O7 and oxides of the alkali metals (±10 kJ/mol)

| element | reaction | energy per formula unit of product (kJ/mol) |
| --- | --- | --- |
| Li | Li2O + Re2O7 = 2 LiReO4 | -145 |
| Na | Na2O + Re2O7 = 2 NaReO4 | -230 |
| K | K2O + Re2O7 = 2 KReO4 | -301 |
| Rb | Rb2O + Re2O7 = 2 RbReO4 | -314 |
| Cs | Cs2O + Re2O7 = 2 CsReO4 | -314 |